Isostructural Li3M, M = Cr, Fe, Co, Ni and Zn, P6_3/mmc (No. 194) (calculated, ±1.2 kcal/mol per atom)

| compound | a (Å) | c (Å) | volume per formula unit (Å³) | M–Li distance (Å) | formation energy (kcal/mol) |
| --- | --- | --- | --- | --- | --- |
| Li3Cr | 5.908 | 4.864 | 73.5 | 2.95 | 33 |
| Li3Fe | 5.658 | 4.656 | 64.5 | 2.81 | 36 |
| Li3Co | 5.525 | 4.592 | 60.7 | 2.76 | 29 |
| Li3Ni | 5.437 | 4.429 | 56.7 | 2.67 | 13 |
| Li3Zn | 5.751 | 4.714 | 67.5 | 2.85 | -5 |